Relaxed crystal structure (computed, from a machine-learned potential, ±0.05 eV per atom)

### EuPdZn
Space group Pnma (No. 62), 12 atoms in the conventional cell
Cell: a = 7.269 Å, b = 4.469 Å, c = 7.828 Å
Eu ×4 at 0.5123 0.7500 0.1929; neighbours 6 Pd at 3.08–3.56 Å, 6 Zn at 3.15–3.37 Å, 6 Eu at 3.74–4.47 Å
Zn ×4 at 0.1646 0.7500 0.9230; neighbours 4 Pd at 2.65–2.70 Å, 6 Eu at 3.15–3.37 Å
Pd ×4 at 0.7947 0.7500 0.8995; neighbours 4 Zn at 2.65–2.70 Å, 6 Eu at 3.08–3.56 Å
Volume 63.6 Å³ per formula unit, formation energy -1.86 eV per formula unit

* * *

Relaxed crystal structures (±0.05 eV/atom)

### DyCoSn2
Space group Cmcm (No. 63), 16 atoms in the conventional cell
Cell: a = 4.284 Å, b = 18.397 Å, c = 4.363 Å
Dy ×4 at 0.0000 0.6146 0.7500; neighbours 5 Co at 3.27–3.83 Å, 10 Sn at 3.27–3.66 Å, 6 Dy at 4.28–4.75 Å
Co ×4 at 0.5000 0.6771 0.2500; neighbours 5 Sn at 2.40–2.55 Å, 5 Dy at 3.27–3.83 Å
Sn ×4 at 0.5000 0.7489 0.7500; neighbours 4 Co at 2.54 Å, 4 Sn at 3.06 Å, 4 Dy at 3.27–3.33 Å
Sn ×4 at 0.5000 0.5467 0.2500; neighbours 1 Co at 2.40 Å, 2 Sn at 2.78 Å, 6 Dy at 3.30–3.66 Å
Volume 86.0 Å³ per formula unit, formation energy -0.500 eV/atom

### C6Sb2N3Br9
Space group P1 (No. 1), 40 atoms in the conventional cell
Cell: a = 7.639 Å, b = 8.573 Å, c = 17.263 Å, α = 81.17 °, β = 85.23 °, γ = 81.14 °
Sb ×1 at 0.1192 0.1509 0.9392; neighbours 3 Br at 2.51 Å
Sb ×1 at 0.5808 0.8582 0.0499; neighbours 3 Br at 2.50–2.55 Å
Sb ×1 at 0.9139 0.0180 0.6050; neighbours 3 Br at 2.51–2.54 Å
Sb ×1 at 0.5122 0.9113 0.3680; neighbours 3 Br at 2.51–2.55 Å
C ×1 at 0.7099 0.1299 0.1253; neighbours 1 N at 1.19 Å
C ×1 at 0.3473 0.9118 0.8652; neighbours 1 N at 1.19 Å
C ×1 at 0.3842 0.2379 0.3469; neighbours 1 N at 1.17 Å
C ×1 at 0.7670 0.7183 0.6102; neighbours 1 N at 1.17 Å
C ×1 at 0.4717 0.4564 0.6796; neighbours 1 C at 1.35 Å, 1 N at 1.36 Å, 1 Br at 1.86 Å
C ×1 at 0.0905 0.5838 0.3361; neighbours 1 C at 1.35 Å, 1 N at 1.36 Å, 1 Br at 1.87 Å
C ×1 at 0.2933 0.2747 0.7733; neighbours 1 N at 1.17 Å
C ×1 at 0.8948 0.8415 0.2896; neighbours 1 N at 1.17 Å
C ×1 at 0.8901 0.2786 0.1953; neighbours 1 N at 1.34 Å, 1 Br at 1.88 Å
C ×1 at 0.2853 0.7804 0.7516; neighbours 1 N at 1.33 Å, 1 Br at 1.88 Å
C ×1 at 0.2096 0.5004 0.2904; neighbours 1 C at 1.35 Å, 1 N at 1.36 Å, 1 Br at 1.86 Å
C ×1 at 0.6126 0.5133 0.7009; neighbours 1 C at 1.35 Å, 1 N at 1.36 Å, 1 Br at 1.87 Å
Br ×1 at 0.3971 0.2553 0.9627; neighbours 1 Sb at 2.51 Å
Br ×1 at 0.7882 0.6658 0.1360; neighbours 1 Sb at 2.50 Å
Br ×1 at 0.7014 0.0173 0.7236; neighbours 1 Sb at 2.51 Å
Br ×1 at 0.3677 0.9544 0.2397; neighbours 1 Sb at 2.51 Å
Br ×1 at 0.1149 0.9810 0.0724; neighbours 1 Sb at 2.53 Å
Br ×1 at 0.7969 0.8984 0.9316; neighbours 1 Sb at 2.53 Å
Br ×1 at 0.6907 0.1386 0.5059; neighbours 1 Sb at 2.51 Å
Br ×1 at 0.2210 0.9160 0.4517; neighbours 1 Sb at 2.55 Å
Br ×1 at 0.7003 0.4609 0.8009; neighbours 1 C at 1.87 Å
Br ×1 at 0.2618 0.5609 0.1838; neighbours 1 C at 1.86 Å
Br ×1 at 0.0811 0.6790 0.7724; neighbours 1 C at 1.88 Å
Br ×1 at 0.8449 0.2579 0.3050; neighbours 1 C at 1.88 Å
Br ×1 at 0.0099 0.2801 0.6226; neighbours 1 Sb at 2.54 Å
Br ×1 at 0.5608 0.6077 0.3783; neighbours 1 Sb at 2.55 Å
Br ×1 at 0.9095 0.3927 0.9727; neighbours 1 Sb at 2.53 Å
Br ×1 at 0.4577 0.6342 0.0004; neighbours 1 Sb at 2.55 Å
Br ×1 at 0.0448 0.5074 0.4421; neighbours 1 C at 1.87 Å
Br ×1 at 0.3842 0.5199 0.5804; neighbours 1 C at 1.86 Å
N ×1 at 0.3817 0.3557 0.7310; neighbours 2 C at 1.17–1.36 Å
N ×1 at 0.9931 0.7244 0.3077; neighbours 2 C at 1.17–1.36 Å
N ×1 at 0.7743 0.2047 0.1651; neighbours 2 C at 1.19–1.34 Å
N ×1 at 0.3103 0.8427 0.8153; neighbours 2 C at 1.19–1.33 Å
N ×1 at 0.3019 0.3591 0.3222; neighbours 2 C at 1.17–1.36 Å
N ×1 at 0.6956 0.6205 0.6499; neighbours 2 C at 1.17–1.36 Å
Volume 550.8 Å³ per formula unit, formation energy 0.322 eV/atom

### LiCo5SbO8
Space group Cm (No. 8), 30 atoms in the conventional cell
Cell: a = 10.516 Å, b = 6.083 Å, c = 6.273 Å, β = 124.14 °
Li ×2 at 0.1348 0.0000 0.4033; neighbours 4 O at 1.64–1.80 Å, 1 Sb at 2.18 Å
Co ×2 at 0.3651 0.0000 0.0951; neighbours 4 O at 1.96–2.07 Å
Co ×4 at 0.7586 0.7738 0.5029; neighbours 6 O at 1.97–2.26 Å
Co ×2 at 0.9862 0.0000 0.5043; neighbours 6 O at 1.97–2.26 Å
Co ×2 at 0.6332 0.0000 0.9000; neighbours 4 O at 1.97–2.04 Å
Sb ×2 at 0.9942 0.0000 0.9828; neighbours 6 O at 1.97–2.04 Å, 1 Li at 2.18 Å
O ×4 at 0.5038 0.2766 0.2345; neighbours 1 Li at 1.80 Å, 1 Sb at 2.04 Å, 3 Co at 2.07–2.26 Å
O ×2 at 0.2275 0.0000 0.2350; neighbours 1 Li at 1.80 Å, 1 Sb at 2.04 Å, 3 Co at 2.07–2.26 Å
O ×2 at 0.2392 0.0000 0.7184; neighbours 1 Li at 1.64 Å, 4 Co at 1.96–2.23 Å
O ×2 at 0.7600 0.0000 0.2796; neighbours 4 Co at 1.97 Å
O ×2 at 0.7679 0.0000 0.7600; neighbours 1 Sb at 1.97 Å, 3 Co at 2.04–2.08 Å
O ×4 at 0.9961 0.7725 0.7609; neighbours 1 Sb at 1.97 Å, 3 Co at 2.04–2.08 Å
Volume 166.1 Å³ per formula unit, formation energy -1.196 eV/atom

### Be2C
Space group Fm-3m (No. 225), 12 atoms in the conventional cell
Cell: a = 4.314 Å
Be ×8 at 0.7500 0.2500 0.2500; neighbours 4 C at 1.87 Å, 6 Be at 2.16 Å
C ×4 at 0.0000 0.0000 0.5000; neighbours 8 Be at 1.87 Å
Volume 20.1 Å³ per formula unit, formation energy -0.355 eV/atom